## Crystal structures (calculated, from a machine-learned potential, ±3 kJ/mol per atom)

### Li2FeSi2O6
Space group Fdd2 (No. 43), 88 atoms in the conventional cell
Cell: a = 7.245 Å, b = 18.986 Å, c = 7.190 Å
Li ×16 at 0.4744 0.6657 0.2164
Fe ×8 at 0.5000 0.5000 0.2126
Si ×16 at 0.0613 0.6678 0.2868
O ×16 at 0.9786 0.7449 0.3174
O ×16 at 0.2196 0.6651 0.1300
O ×16 at 0.8898 0.6130 0.2367
Volume 123.6 Å³ per formula unit, formation energy -2852 kJ/mol

### Li2FeSi3O8
Space group P1 (No. 1), 14 atoms in the conventional cell
Cell: a = 5.002 Å, b = 6.107 Å, c = 6.108 Å, α = 75.75 °, β = 72.51 °, γ = 75.17 °
Li ×1 at 0.7459 0.8567 0.3516
Li ×1 at 0.2246 0.1326 0.6760
Fe ×1 at 0.3472 0.6346 0.7036
Si ×1 at 0.7019 0.8210 0.8825
Si ×1 at 0.6686 0.3929 0.2494
Si ×1 at 0.2725 0.1889 0.1182
O ×1 at 0.0154 0.8727 0.8219
O ×1 at 0.9373 0.1652 0.2452
O ×1 at 0.5650 0.8905 0.6642
O ×1 at 0.6574 0.5403 0.4318
O ×1 at 0.2905 0.3275 0.8610
O ×1 at 0.7084 0.5452 0.9878
O ×1 at 0.4897 0.9402 0.1081
O ×1 at 0.3756 0.2905 0.3002
Volume 169.1 Å³ per formula unit, formation energy -3681 kJ/mol